Crystal structure (calculated, ±0.7 kcal/mol per atom)

### Hg2Mo2O7
Space group P-1 (No. 2), 22 atoms in the conventional cell
Cell: a = 7.073 Å, b = 7.121 Å, c = 8.020 Å, α = 64.66 °, β = 65.95 °, γ = 66.34 °
Hg ×2 at 0.1900 0.3263 0.3640; neighbours 2 O at 2.09–2.72 Å, 1 Hg at 2.52 Å
Hg ×2 at 0.3763 0.1788 0.6214; neighbours 2 O at 2.13–2.75 Å, 1 Hg at 2.52 Å
Mo ×2 at 0.8096 0.3748 0.1359; neighbours 6 O at 1.71–2.28 Å
Mo ×2 at 0.7001 0.1187 0.8806; neighbours 6 O at 1.71–2.28 Å
O ×2 at 0.5412 0.9890 0.8357; neighbours 2 Mo at 1.92–2.25 Å, 1 Hg at 2.13 Å
O ×2 at 0.2264 0.8222 0.6452; neighbours 1 Mo at 1.71 Å, 1 Hg at 2.75 Å
O ×2 at 0.6987 0.2959 0.0046; neighbours 2 Mo at 1.89–1.91 Å
O ×2 at 0.1687 0.7620 0.3509; neighbours 1 Mo at 1.71 Å, 1 Hg at 2.72 Å
O ×2 at 0.9672 0.5481 0.8475; neighbours 2 Mo at 1.93–2.16 Å, 1 Hg at 2.09 Å
O ×2 at 0.5922 0.5978 0.1757; neighbours 2 Mo at 1.75–2.28 Å
O ×2 at 0.1030 0.1124 0.0423; neighbours 2 Mo at 1.74–2.28 Å
Volume 160.3 Å³ per formula unit, formation energy -396 kcal/mol